## Crystal structures (calculated, from a machine-learned potential, ±0.05 eV per atom)

La4B2CI5
Space group C2/m (No. 12), 48 atoms in the conventional cell
Cell: a = 23.313 Å, b = 4.260 Å, c = 18.774 Å, β = 125.66 °
La ×4 at 0.5127 0.0000 0.8736
La ×4 at 0.1316 0.0000 0.1039
La ×4 at 0.3416 0.5000 0.3970
La ×4 at 0.4946 0.0000 0.4070
B ×4 at 0.5038 0.5000 0.9508
B ×4 at 0.0000 0.3144 0.0000
C ×4 at 0.5365 0.5000 0.5238
I ×4 at 0.5186 0.5000 0.7388
I ×4 at 0.1603 0.5000 0.2572
I ×4 at 0.3391 0.0000 0.5235
I ×4 at 0.6801 0.0000 0.7487
I ×4 at 0.1822 0.5000 0.0188
Volume 378.7 Å³ per formula unit, formation energy -15.40 eV per formula unit

LaIr2B2C
Space group I4/mmm (No. 139), 12 atoms in the conventional cell
Cell: a = 3.854 Å, c = 10.446 Å
La ×2 at 0.5000 0.5000 0.5000
B ×4 at 0.5000 0.5000 0.8554
Ir ×4 at 0.5000 0.0000 0.7500
C ×2 at 0.5000 0.5000 0.0000
Volume 77.6 Å³ per formula unit, formation energy -3.29 eV per formula unit
Same arrangement of atoms: ErRh2B2C, TbRh2B2C, URh2B2C, GdRh2B2C

La15B14C19
Space group P2_1/c (No. 14), 96 atoms in the conventional cell
Cell: a = 8.645 Å, b = 8.637 Å, c = 19.419 Å, β = 92.90 °
La ×4 at 0.1371 0.1810 0.6395
La ×4 at 0.1956 0.8930 0.4924
La ×4 at 0.2600 0.0364 0.3054
La ×4 at 0.9342 0.5652 0.6786
La ×4 at 0.3878 0.2956 0.4750
La ×4 at 0.3347 0.7363 0.1683
La ×2 at 0.0000 0.0000 0.0000
La ×4 at 0.5321 0.1191 0.1568
B ×4 at 0.7534 0.9975 0.8983
B ×4 at 0.5687 0.9214 0.2840
B ×4 at 0.9489 0.1385 0.2896
B ×4 at 0.4785 0.0246 0.5726
B ×4 at 0.6979 0.1028 0.0341
B ×4 at 0.9373 0.8256 0.5696
B ×4 at 0.8336 0.2349 0.1552
C ×4 at 0.5636 0.9264 0.3601
C ×4 at 0.2367 0.0357 0.1743
C ×4 at 0.6238 0.8433 0.2230
C ×4 at 0.3678 0.1819 0.8452
C ×4 at 0.1047 0.3130 0.0039
C ×4 at 0.1923 0.6455 0.4083
C ×4 at 0.7009 0.0825 0.9580
C ×4 at 0.1134 0.7695 0.7713
C ×4 at 0.9742 0.3536 0.8654
C ×2 at 0.5000 0.5000 0.0000
Volume 724.1 Å³ per formula unit, formation energy -19.04 eV per formula unit

* * *

## Crystal structures (±1.2 kcal/mol per atom)

La10B9C12
Space group P4_12_12 (No. 92), 124 atoms in the conventional cell
Cell: a = 8.632 Å, c = 25.289 Å
La ×8 at 0.3978 0.9080 0.5413; neighbours 6 C at 2.61–3.02 Å, 5 B at 2.90–3.28 Å, 10 La at 3.68–4.14 Å
La ×8 at 0.8055 0.0937 0.5546; neighbours 8 C at 2.66–3.38 Å, 5 B at 2.76–3.17 Å, 9 La at 3.61–4.47 Å
La ×8 at 0.0077 0.1024 0.8104; neighbours 6 C at 2.69–2.96 Å, 5 B at 2.85–3.26 Å, 10 La at 3.34–4.95 Å
La ×8 at 0.8097 0.4900 0.8319; neighbours 6 C at 2.65–3.37 Å, 5 B at 2.84–3.20 Å, 10 La at 3.70–4.14 Å
La ×8 at 0.2936 0.1988 0.4291; neighbours 6 C at 2.75–3.31 Å, 6 B at 2.75–3.18 Å, 10 La at 3.72–4.95 Å
B ×8 at 0.8756 0.0023 0.1078; neighbours 1 C at 1.49 Å, 1 B at 1.64 Å, 6 La at 2.79–3.17 Å
B ×4 at 0.9185 0.9185 0.0000; neighbours 2 C at 1.47 Å, 6 La at 2.75–3.28 Å
B ×8 at 0.8038 0.9022 0.1573; neighbours 1 C at 1.51 Å, 1 B at 1.64 Å, 5 La at 2.76–3.08 Å
B ×8 at 0.7077 0.7884 0.5243; neighbours 1 C at 1.47 Å, 1 B at 1.57 Å, 6 La at 2.86–3.26 Å
B ×8 at 0.6354 0.1356 0.8825; neighbours 2 C at 1.46 Å, 6 La at 2.87–3.18 Å
C ×8 at 0.2188 0.5323 0.4885; neighbours 2 C at 1.34–1.36 Å, 6 La at 2.73–3.37 Å
C ×8 at 0.8016 0.6861 0.4180; neighbours 2 B at 1.46–1.47 Å, 5 La at 2.79–3.38 Å
C ×8 at 0.8915 0.6031 0.3118; neighbours 1 B at 1.46 Å, 5 La at 2.61–2.75 Å
C ×8 at 0.0963 0.9941 0.5498; neighbours 2 B at 1.47 Å, 5 La at 2.66–3.10 Å
C ×8 at 0.1943 0.5059 0.4368; neighbours 1 C at 1.34 Å, 5 La at 2.65–2.79 Å
C ×8 at 0.5868 0.2870 0.4667; neighbours 1 C at 1.36 Å, 1 B at 1.51 Å, 6 La at 2.81–3.36 Å
Volume 471.1 Å³ per formula unit, formation energy -273 kcal/mol
Same arrangement of atoms: Nd10B9C12

LaB2C2
Space group P4_2/mmc (No. 131), 10 atoms in the conventional cell
Cell: a = 3.823 Å, c = 7.903 Å
La ×2 at 0.5000 0.5000 0.7500; neighbours 8 C at 2.84 Å, 8 B at 2.87 Å, 6 La at 3.82–3.95 Å
B ×4 at 0.0000 0.2841 0.5000; neighbours 2 C at 1.62 Å, 1 B at 1.65 Å, 4 La at 2.87 Å
C ×4 at 0.0000 0.3134 0.0000; neighbours 1 C at 1.43 Å, 2 B at 1.62 Å, 4 La at 2.84 Å
Volume 57.8 Å³ per formula unit, formation energy -42 kcal/mol
Same arrangement of atoms: PrB2C2, EuB2C2, NdB2C2, CeB2C2